## Crystal structures (computed, from a machine-learned potential, ±0.05 eV per atom)

V3Sb2Cl24
Space group P4_2/mbc (No. 135), 116 atoms in the conventional cell
Cell: a = 14.354 Å, c = 14.680 Å
V ×4 at 0.0000 0.0000 0.7500
V ×8 at 0.1292 0.6292 0.2500
Sb ×8 at 0.8761 0.7431 0.0000
Cl ×16 at 0.1293 0.5118 0.1671
Cl ×16 at 0.1285 0.7474 0.1701
Cl ×16 at 0.8780 0.0082 0.8318
Cl ×8 at 0.7560 0.6294 0.0000
Cl ×8 at 0.9971 0.8541 0.0000
Cl ×8 at 0.7634 0.8636 0.0000
Cl ×8 at 0.9885 0.6211 0.0000
Cl ×16 at 0.8760 0.7410 0.1614
Volume 756.2 Å³ per formula unit, formation energy -29.06 eV per formula unit

Co9Pb6Te5O30
Space group P6_322 (No. 182), 100 atoms in the conventional cell
Cell: a = 10.360 Å, c = 13.543 Å
Co ×4 at 0.6667 0.3333 0.8804
Co ×6 at 0.8306 0.6612 0.2500
Co ×2 at 0.0000 0.0000 0.7500
Co ×6 at 0.5045 0.4955 0.2500
Te ×4 at 0.6667 0.3333 0.0958
Te ×6 at 0.8330 0.6660 0.7500
Pb ×6 at 0.0000 0.7333 0.0000
Pb ×6 at 0.3888 0.0000 0.0000
O ×12 at 0.0122 0.6759 0.1705
O ×12 at 0.6700 0.4968 0.1617
O ×12 at 0.9889 0.8187 0.6719
O ×12 at 0.8439 0.5180 0.6702
O ×12 at 0.8218 0.4721 0.0025
Volume 629.5 Å³ per formula unit, formation energy -63.49 eV per formula unit
Same arrangement of atoms: Ni9Pb6Te5O30

LiCd2Al4O8
Space group Imm2 (No. 44), 30 atoms in the conventional cell
Cell: a = 5.733 Å, b = 6.032 Å, c = 9.126 Å
Li ×2 at 0.0000 0.5000 0.0879
Al ×4 at 0.2406 0.0000 0.7861
Al ×4 at 0.5000 0.7374 0.0024
Cd ×2 at 0.0000 0.0000 0.1447
Cd ×2 at 0.0000 0.5000 0.8304
O ×4 at 0.7149 0.0000 0.9859
O ×4 at 0.5000 0.1979 0.7734
O ×4 at 0.2829 0.5000 0.9996
O ×4 at 0.5000 0.3061 0.2231
Volume 157.8 Å³ per formula unit, formation energy -37.22 eV per formula unit

PNCl2
Space group P4_2/n (No. 86), 64 atoms in the conventional cell, origin choice 2
Cell: a = 15.077 Å, c = 5.848 Å
P ×8 at 0.5644 0.6106 0.3545
P ×8 at 0.6131 0.4352 0.4839
N ×8 at 0.0215 0.3824 0.8348
N ×8 at 0.4767 0.6161 0.4964
Cl ×8 at 0.7963 0.6434 0.0130
Cl ×8 at 0.3001 0.6478 0.6569
Cl ×8 at 0.6634 0.4576 0.7956
Cl ×8 at 0.4547 0.3479 0.9653
Volume 83.1 Å³ per formula unit, formation energy -2.71 eV per formula unit

CrPtSb
Space group Cmc2_1 (No. 36), 12 atoms in the conventional cell
Cell: a = 3.900 Å, b = 8.344 Å, c = 6.685 Å
Cr ×4 at 0.0000 0.9531 0.9952
Sb ×4 at 0.5000 0.8336 0.7002
Pt ×4 at 0.5000 0.8658 0.3046
Volume 54.4 Å³ per formula unit, formation energy -0.47 eV per formula unit

SbN3S4
Space group P1 (No. 1), 8 atoms in the conventional cell
Cell: a = 5.343 Å, b = 5.875 Å, c = 5.922 Å, α = 74.82 °, β = 73.52 °, γ = 74.62 °
Sb ×1 at 0.1187 0.0173 0.9761
S ×1 at 0.6689 0.2451 0.9365
S ×1 at 0.4127 0.1114 0.4045
S ×1 at 0.9254 0.6519 0.4177
S ×1 at 0.0649 0.6600 0.8438
N ×1 at 0.5253 0.3267 0.2128
N ×1 at 0.2677 0.1995 0.6352
N ×1 at 0.0164 0.7881 0.5734
Volume 168.3 Å³ per formula unit, formation energy 5.45 eV per formula unit